Relaxed crystal structures (calculated, ±0.05 eV/atom)

### CuLa2InSe5
Space group Pnma (No. 62), 36 atoms in the conventional cell
Cell: a = 12.012 Å, b = 4.100 Å, c = 17.432 Å
La ×4; neighbours 8 Se at 3.02–3.35 Å
La ×4; neighbours 8 Se at 3.03–3.28 Å
In ×4; neighbours 6 Se at 2.67–2.88 Å
Cu ×4; neighbours 4 Se at 2.40–2.59 Å
Se ×4; neighbours 1 In at 2.67 Å, 4 La at 3.05–3.07 Å
Se ×4; neighbours 2 In at 2.88 Å, 3 La at 3.08–3.13 Å
Se ×4; neighbours 1 Cu at 2.40 Å, 4 La at 3.02–3.03 Å
Se ×4; neighbours 3 Cu at 2.44–2.59 Å, 1 In at 2.69 Å, 2 La at 3.09 Å
Se ×4; neighbours 2 In at 2.70 Å, 3 La at 3.26–3.35 Å
Volume 214.6 Å³ per formula unit, formation energy -1.552 eV/atom

### Np
Space group Im-3m (No. 229), 2 atoms in the conventional cell
Cell: a = 3.376 Å
Np ×2; neighbours 14 Np at 2.92–3.38 Å
Volume 19.2 Å³ per formula unit, formation energy 0.271 eV/atom
Same arrangement of atoms: Ba, Lu, Cs, Co

### Tb2Fe14Ga3C2
Space group C2/m (No. 12), 42 atoms in the conventional cell
Cell: a = 9.749 Å, b = 8.590 Å, c = 6.537 Å, β = 98.90 °
Tb ×4; neighbours 2 C at 2.51 Å, 16 Fe at 3.04–3.31 Å, 3 Ga at 3.33–3.38 Å, 1 Tb at 3.90 Å
Ga ×2; neighbours 10 Fe at 2.45–2.67 Å, 2 Tb at 3.38 Å
Ga ×4; neighbours 10 Fe at 2.45–2.65 Å, 2 Tb at 3.33 Å
Fe ×4; neighbours 10 Fe at 2.35–2.80 Å, 3 Ga at 2.65 Å, 1 Tb at 3.15 Å
Fe ×4; neighbours 2 Ga at 2.48 Å, 7 Fe at 2.52–2.72 Å, 3 Tb at 3.07–3.31 Å
Fe ×8; neighbours 1 C at 1.92 Å, 2 Ga at 2.49 Å, 7 Fe at 2.52–2.70 Å, 3 Tb at 3.08–3.26 Å
Fe ×4; neighbours 2 Ga at 2.47 Å, 9 Fe at 2.50–3.52 Å, 2 Tb at 3.04 Å
Fe ×8; neighbours 1 C at 1.87 Å, 2 Ga at 2.45 Å, 8 Fe at 2.46–2.74 Å, 2 Tb at 3.09–3.16 Å
C ×4; neighbours 4 Fe at 1.87–1.92 Å, 2 Tb at 2.51 Å
Volume 270.4 Å³ per formula unit, formation energy -0.132 eV/atom

### Sr2CoP2O8
Space group P2_1/c (No. 14), 78 atoms in the conventional cell
Cell: a = 11.662 Å, b = 9.953 Å, c = 9.020 Å, β = 97.31 °
Sr ×4; neighbours 9 O at 2.47–3.02 Å
Sr ×4; neighbours 8 O at 2.49–2.99 Å
Sr ×4; neighbours 9 O at 2.43–3.34 Å
Co ×4; neighbours 6 O at 2.03–2.17 Å
Co ×2; neighbours 6 O at 2.02–2.30 Å
P ×4; neighbours 4 O at 1.52–1.55 Å
P ×4; neighbours 4 O at 1.52–1.57 Å
P ×4; neighbours 4 O at 1.52–1.55 Å
O ×4; neighbours 1 P at 1.55 Å, 1 Co at 2.04 Å, 2 Sr at 2.52–2.59 Å
O ×4; neighbours 1 P at 1.52 Å, 2 Sr at 2.54–2.65 Å
O ×4; neighbours 1 P at 1.52 Å, 1 Co at 2.03 Å, 2 Sr at 2.78–3.34 Å
O ×4; neighbours 1 P at 1.54 Å, 1 Co at 2.10 Å, 2 Sr at 2.59–2.87 Å
O ×4; neighbours 1 P at 1.57 Å, 1 Co at 2.02 Å, 2 Sr at 2.47–2.58 Å
O ×4; neighbours 1 P at 1.55 Å, 1 Co at 2.17 Å, 2 Sr at 2.55–2.59 Å
O ×4; neighbours 1 P at 1.54 Å, 1 Co at 2.30 Å, 2 Sr at 2.58–2.78 Å
O ×4; neighbours 1 P at 1.53 Å, 3 Sr at 2.43–2.99 Å
O ×4; neighbours 1 P at 1.53 Å, 1 Co at 2.07 Å, 2 Sr at 2.51–3.02 Å
O ×4; neighbours 1 P at 1.52 Å, 3 Sr at 2.49–2.94 Å
O ×4; neighbours 1 P at 1.55 Å, 1 Co at 2.17 Å, 2 Sr at 2.50–2.59 Å
O ×4; neighbours 1 P at 1.55 Å, 1 Co at 2.10 Å, 2 Sr at 2.63–2.70 Å
Volume 173.1 Å³ per formula unit, formation energy -2.888 eV/atom

### K2SO4
Space group Pnma (No. 62), 28 atoms in the conventional cell
Cell: a = 7.400 Å, b = 5.699 Å, c = 9.964 Å
K ×4; neighbours 9 O at 2.70–3.09 Å
K ×4; neighbours 11 O at 2.69–3.42 Å
S ×4; neighbours 4 O at 1.47 Å
O ×8; neighbours 1 S at 1.48 Å, 5 K at 2.71–3.04 Å
O ×4; neighbours 1 S at 1.48 Å, 5 K at 2.70–3.13 Å
O ×4; neighbours 1 S at 1.47 Å, 5 K at 2.69–3.42 Å
Volume 105.0 Å³ per formula unit, formation energy -2.148 eV/atom

### Li4Mn2Si3O10
Space group C2/c (No. 15), 76 atoms in the conventional cell
Cell: a = 9.169 Å, b = 5.404 Å, c = 16.975 Å, β = 99.76 °
Li ×8; neighbours 4 O at 1.89–2.03 Å
Li ×8; neighbours 5 O at 1.99–2.43 Å
Mn ×8; neighbours 5 O at 2.08–2.21 Å
Si ×8; neighbours 4 O at 1.61–1.66 Å
Si ×4; neighbours 4 O at 1.60–1.65 Å
O ×8; neighbours 1 Si at 1.60 Å, 2 Li at 1.99–2.04 Å, 1 Mn at 2.18 Å
O ×8; neighbours 1 Si at 1.61 Å, 2 Li at 1.89–1.97 Å, 1 Mn at 2.12 Å
O ×8; neighbours 1 Si at 1.62 Å, 2 Li at 1.95–2.04 Å, 1 Mn at 2.10 Å
O ×8; neighbours 2 Si at 1.65 Å, 2 Li at 2.43 Å
O ×8; neighbours 1 Si at 1.62 Å, 1 Li at 2.03 Å, 2 Mn at 2.08–2.21 Å
Volume 207.2 Å³ per formula unit, formation energy -2.755 eV/atom

* * *

Relaxed crystal structures (±3 kJ/mol per atom)

CsGaSe2O6
Space group C2/m (No. 12), 80 atoms in the conventional cell
Cell: a = 13.637 Å, b = 5.457 Å, c = 18.296 Å, β = 107.56 °
Cs ×4 at 0.0460 0.0000 0.7093; neighbours 13 O at 3.03–4.04 Å
Cs ×2 at 0.5000 0.5000 0.0000; neighbours 12 O at 3.27–3.60 Å
Cs ×2 at 0.0000 0.5000 0.5000; neighbours 12 O at 3.13–3.85 Å
Ga ×4 at 0.1544 0.5000 0.8723; neighbours 6 O at 1.95–2.03 Å
Ga ×4 at 0.2964 0.0000 0.6347; neighbours 6 O at 1.95–2.01 Å
Se ×4 at 0.2358 0.0000 0.9441; neighbours 3 O at 1.69 Å
Se ×4 at 0.9406 0.5000 0.8208; neighbours 3 O at 1.69 Å
Se ×4 at 0.2542 0.5000 0.7319; neighbours 3 O at 1.68 Å
Se ×4 at 0.2059 0.0000 0.4541; neighbours 3 O at 1.70 Å
O ×4 at 0.8471 0.5000 0.0172; neighbours 1 Se at 1.69 Å, 1 Ga at 2.03 Å, 2 Cs at 3.51 Å
O ×8 at 0.2570 0.7597 0.8921; neighbours 1 Se at 1.69 Å, 1 Ga at 1.95 Å, 2 Cs at 3.60–3.92 Å
O ×8 at 0.0305 0.2756 0.8495; neighbours 1 Se at 1.70 Å, 1 Ga at 2.03 Å, 2 Cs at 3.03–3.27 Å
O ×4 at 0.9175 0.5000 0.7245; neighbours 1 Se at 1.69 Å, 1 Ga at 1.95 Å, 2 Cs at 3.30 Å
O ×8 at 0.2206 0.2600 0.6707; neighbours 1 Se at 1.69 Å, 1 Ga at 1.98 Å, 2 Cs at 3.03–3.85 Å
O ×4 at 0.1509 0.5000 0.7643; neighbours 1 Se at 1.68 Å, 1 Ga at 1.96 Å, 2 Cs at 3.10 Å
O ×8 at 0.8667 0.7577 0.5900; neighbours 1 Se at 1.70 Å, 1 Ga at 2.01 Å, 2 Cs at 3.04–3.13 Å
O ×4 at 0.1772 0.0000 0.5384; neighbours 1 Se at 1.70 Å, 1 Ga at 2.00 Å, 3 Cs at 3.57–4.04 Å
Volume 162.2 Å³ per formula unit, formation energy -1476 kJ/mol

Rb2Ge4O9
Space group P-3c1 (No. 165), 90 atoms in the conventional cell
Cell: a = 12.039 Å, c = 9.829 Å
Rb ×12 at 0.9976 0.6623 0.5700; neighbours 11 O at 2.81–3.55 Å
Ge ×6 at 0.0000 0.1773 0.7500; neighbours 4 O at 1.73–1.78 Å
Ge ×12 at 0.3332 0.4842 0.2208; neighbours 4 O at 1.72–1.78 Å
Ge ×4 at 0.6667 0.3333 0.0300; neighbours 6 O at 1.86–1.88 Å
Ge ×2 at 0.0000 0.0000 0.5000; neighbours 6 O at 1.90 Å
O ×12 at 0.6733 0.8822 0.1791; neighbours 2 Ge at 1.78 Å, 3 Rb at 2.81–3.55 Å
O ×12 at 0.4216 0.6087 0.5775; neighbours 2 Ge at 1.72–1.86 Å, 2 Rb at 2.92–3.00 Å
O ×6 at 0.0000 0.5294 0.2500; neighbours 2 Ge at 1.77 Å, 4 Rb at 2.92–3.54 Å
O ×12 at 0.0755 0.1478 0.3869; neighbours 2 Ge at 1.73–1.90 Å, 2 Rb at 2.86–3.34 Å
O ×12 at 0.2708 0.5183 0.3614; neighbours 2 Ge at 1.72–1.88 Å, 2 Rb at 2.93–3.39 Å
Volume 205.6 Å³ per formula unit, formation energy -3005 kJ/mol

LiFe2B2O6
Space group P1 (No. 1), 44 atoms in the conventional cell
Cell: a = 5.204 Å, b = 8.904 Å, c = 9.815 Å, α = 89.50 °, β = 88.95 °, γ = 89.80 °
Li ×1 at 0.6667 0.9944 0.8850; neighbours 4 O at 1.88–2.14 Å
Li ×1 at 0.3590 0.0160 0.1658; neighbours 4 O at 1.92–2.05 Å
Li ×1 at 0.1648 0.4960 0.8781; neighbours 5 O at 1.88–2.31 Å
Li ×1 at 0.3551 0.0037 0.5837; neighbours 4 O at 1.93–2.14 Å
Fe ×1 at 0.8444 0.8224 0.1190; neighbours 5 O at 1.89–2.12 Å
Fe ×1 at 0.1402 0.8356 0.3693; neighbours 5 O at 1.97–2.16 Å
Fe ×1 at 0.6727 0.6517 0.8636; neighbours 5 O at 1.91–2.12 Å
Fe ×1 at 0.3412 0.6605 0.6180; neighbours 5 O at 1.87–2.05 Å
Fe ×1 at 0.6631 0.3332 0.3613; neighbours 5 O at 1.82–2.10 Å
Fe ×1 at 0.8455 0.1729 0.6228; neighbours 5 O at 1.90–2.05 Å
Fe ×1 at 0.3277 0.3541 0.1251; neighbours 5 O at 1.93–2.17 Å
Fe ×1 at 0.1673 0.1557 0.8779; neighbours 5 O at 1.93–2.23 Å
B ×1 at 0.8338 0.8383 0.6232; neighbours 3 O at 1.37–1.39 Å
B ×1 at 0.6512 0.6643 0.3656; neighbours 3 O at 1.34–1.40 Å
B ×1 at 0.1747 0.8287 0.8635; neighbours 3 O at 1.35–1.39 Å
B ×1 at 0.3285 0.6787 0.1075; neighbours 3 O at 1.34–1.41 Å
B ×1 at 0.6681 0.3279 0.8712; neighbours 3 O at 1.34–1.41 Å
B ×1 at 0.3402 0.3282 0.6237; neighbours 3 O at 1.34–1.40 Å
B ×1 at 0.8376 0.1548 0.1213; neighbours 3 O at 1.37 Å
B ×1 at 0.1718 0.1747 0.3738; neighbours 3 O at 1.36–1.39 Å
O ×1 at 0.7125 0.9750 0.6280; neighbours 1 B at 1.37 Å, 1 Fe at 1.90 Å, 1 Li at 1.93 Å
O ×1 at 0.9185 0.8278 0.9058; neighbours 1 B at 1.39 Å, 1 Li at 1.99 Å, 2 Fe at 2.08–2.12 Å
O ×1 at 0.3145 0.9568 0.8629; neighbours 1 B at 1.35 Å, 1 Li at 1.88 Å, 1 Fe at 1.93 Å
O ×1 at 0.7810 0.7910 0.3164; neighbours 1 B at 1.40 Å, 2 Fe at 1.98–1.99 Å
O ×1 at 0.6983 0.7101 0.6539; neighbours 1 B at 1.37 Å, 2 Fe at 1.95–2.12 Å
O ×1 at 0.2110 0.8120 0.1533; neighbours 1 B at 1.41 Å, 2 Fe at 1.95–2.16 Å, 1 Li at 1.98 Å
O ×1 at 0.0937 0.8306 0.5884; neighbours 1 B at 1.39 Å, 2 Fe at 2.01–2.16 Å, 1 Li at 2.06 Å
O ×1 at 0.5840 0.6872 0.0688; neighbours 1 B at 1.38 Å, 2 Fe at 1.89–2.08 Å
O ×1 at 0.7642 0.5292 0.3571; neighbours 1 B at 1.34 Å, 1 Fe at 1.82 Å
O ×1 at 0.4081 0.6841 0.4223; neighbours 1 B at 1.38 Å, 2 Fe at 1.96–2.01 Å
O ×1 at 0.2867 0.6941 0.8232; neighbours 1 B at 1.39 Å, 1 Li at 1.95 Å, 2 Fe at 2.05–2.09 Å
O ×1 at 0.8118 0.4530 0.8703; neighbours 1 B at 1.34 Å, 1 Li at 1.88 Å, 1 Fe at 1.91 Å
O ×1 at 0.1921 0.5526 0.0934; neighbours 1 B at 1.34 Å, 1 Fe at 1.93 Å, 1 Li at 2.18 Å
O ×1 at 0.6976 0.2762 0.1659; neighbours 1 B at 1.37 Å, 2 Fe at 1.99–2.09 Å
O ×1 at 0.5874 0.3130 0.5716; neighbours 1 B at 1.38 Å, 2 Fe at 1.90–2.10 Å
O ×1 at 0.2327 0.4627 0.6475; neighbours 1 B at 1.34 Å, 1 Fe at 1.87 Å, 1 Li at 2.31 Å
O ×1 at 0.4115 0.3265 0.9094; neighbours 1 B at 1.38 Å, 1 Li at 2.00 Å, 2 Fe at 2.02–2.17 Å
O ×1 at 0.9187 0.1862 0.4200; neighbours 1 B at 1.39 Å, 2 Fe at 1.95–2.02 Å
O ×1 at 0.7846 0.1924 0.8285; neighbours 1 B at 1.41 Å, 1 Li at 1.94 Å, 2 Fe at 2.05–2.08 Å
O ×1 at 0.2985 0.3040 0.3363; neighbours 1 B at 1.37 Å, 2 Fe at 1.94–2.12 Å
O ×1 at 0.2093 0.1946 0.6542; neighbours 1 B at 1.40 Å, 2 Fe at 1.93–2.23 Å, 1 Li at 1.98 Å
O ×1 at 0.7083 0.0214 0.0995; neighbours 1 B at 1.39 Å, 1 Fe at 1.92 Å, 2 Li at 1.92–2.14 Å
O ×1 at 0.0984 0.1634 0.0941; neighbours 1 B at 1.38 Å, 1 Li at 2.02 Å, 2 Fe at 2.11–2.15 Å
O ×1 at 0.2902 0.0379 0.3712; neighbours 1 B at 1.36 Å, 1 Fe at 1.97 Å, 2 Li at 2.05–2.14 Å
Volume 113.7 Å³ per formula unit, formation energy -2315 kJ/mol